Relaxed crystal structure (calculated, ±3 kJ/mol per atom)

### CaLaMn2O6
Space group Pmn2_1 (No. 31), 20 atoms in the conventional cell
Cell: a = 7.605 Å, b = 5.387 Å, c = 5.393 Å
Ca ×2 at 0.5000 0.2818 0.0165; neighbours 10 O at 2.38–3.03 Å
La ×2 at 0.0000 0.2296 0.0265; neighbours 12 O at 2.42–3.05 Å
Mn ×4 at 0.2504 0.2494 0.5230; neighbours 6 O at 1.93 Å
O ×4 at 0.2204 0.4747 0.2480; neighbours 2 Mn at 1.93 Å, 2 La at 2.45–3.05 Å, 2 Ca at 2.57–2.68 Å
O ×4 at 0.7145 0.0311 0.8042; neighbours 2 Mn at 1.94 Å, 1 Ca at 2.41 Å, 2 La at 2.62–2.70 Å
O ×2 at 0.5000 0.7389 0.0791; neighbours 2 Mn at 1.93 Å, 2 La at 2.42–2.98 Å, 2 Ca at 2.49–2.94 Å
O ×2 at 0.0000 0.7574 0.9555; neighbours 2 Mn at 1.93 Å, 2 Ca at 2.38–3.03 Å, 2 La at 2.57–2.87 Å
Volume 110.5 Å³ per formula unit, formation energy -2694 kJ/mol


Relaxed crystal structures

CaLa3Mn4O10
Space group Pc (No. 7), 36 atoms in the conventional cell
Cell: a = 5.630 Å, b = 5.492 Å, c = 16.937 Å, β = 108.83 °
Ca ×2; neighbours 7 O at 2.32–3.08 Å
La ×2; neighbours 9 O at 2.40–3.32 Å
La ×2; neighbours 9 O at 2.34–3.40 Å
La ×2; neighbours 9 O at 2.36–3.35 Å
Mn ×2; neighbours 4 O at 1.99–2.10 Å
Mn ×2; neighbours 4 O at 1.98–2.09 Å
Mn ×2; neighbours 6 O at 1.91–2.35 Å
Mn ×2; neighbours 6 O at 2.07–2.28 Å
O ×2; neighbours 2 Mn at 1.92–2.09 Å, 3 La at 2.41–3.06 Å, 1 Ca at 2.59 Å
O ×2; neighbours 2 Mn at 1.91–2.10 Å, 1 Ca at 2.44 Å, 3 La at 2.57–3.16 Å
O ×2; neighbours 2 Mn at 1.93–2.08 Å, 3 La at 2.44–2.67 Å, 1 Ca at 3.08 Å
O ×2; neighbours 2 Mn at 1.91–2.07 Å, 3 La at 2.49–2.93 Å, 1 Ca at 2.68 Å
O ×2; neighbours 2 Mn at 2.06 Å, 1 Ca at 2.33 Å, 1 La at 2.36 Å
O ×2; neighbours 2 Mn at 2.09 Å, 2 La at 2.38–2.40 Å
O ×2; neighbours 2 Mn at 1.98–2.20 Å, 2 La at 2.34–3.40 Å, 1 Ca at 2.38 Å
O ×2; neighbours 2 Mn at 2.01–2.35 Å, 4 La at 2.37–3.35 Å
O ×2; neighbours 2 Mn at 1.99–2.14 Å, 1 Ca at 2.32 Å, 2 La at 2.46–3.13 Å
O ×2; neighbours 2 Mn at 2.02–2.28 Å, 4 La at 2.40–3.32 Å
Volume 247.8 Å³ per formula unit, formation energy -4982 kJ/mol

CaLa2Mn3O9
Space group P-3c1 (No. 165), 30 atoms in the conventional cell
Cell: a = 5.455 Å, c = 13.152 Å
Ca ×2; neighbours 12 O at 2.38–3.07 Å
La ×4; neighbours 12 O at 2.44–3.01 Å
Mn ×4; neighbours 6 O at 1.94 Å
Mn ×2; neighbours 6 O at 1.95 Å
O ×12; neighbours 2 Mn at 1.94 Å, 3 La at 2.44–3.01 Å, 1 Ca at 2.74 Å
O ×6; neighbours 2 Mn at 1.94 Å, 2 Ca at 2.38–3.07 Å, 2 La at 2.69 Å
Volume 169.5 Å³ per formula unit, formation energy -4145 kJ/mol
Same arrangement of atoms: Sr2PrMn3O9, SrLa2Mn3O9, Sr2NdFe3O9, PbLa2Mn3O9